## Median bond lengths in relaxed crystals (computed)

bond: Ru(V)–O
neighbours: 6
average length, median (Å): 1.95
average length, middle 80% (Å): 1.93–1.97
crystals: 61
example: LiSr2La2RuO8